## Lowest-energy products of mixtures of solids, 0 K (computed, from a machine-learned potential)

Tm2O3 + IrO2: no products of lower energy found
3 ThS2 + 4 Tm = Th + 2 ThS + 4 TmS   -516 ± 110 kJ/mol
La2Se3 + Nd2Se3: no products of lower energy found
MnO2 + Yb2O3: no products of lower energy found
Er2S3 + K = ErS + KErS2   -124 ± 20 kJ/mol
Ho2S3 + Ru: no products of lower energy found
HoF3 + 3 Li = Ho + 3 LiF   -156 ± 13 kJ/mol
3 UCl6 + 2 Au = 2 AuCl3 + 3 UCl4   -61 ± 40 kJ/mol
3 MoCl4 + 4 Gd = 3 Mo + 4 GdCl3   -2675 ± 40 kJ/mol
FeBr2 + BeBr2: no products of lower energy found


4 IrI3 + 8 GeI2 → 3 Ir + 7 GeI4 + IrGe   -45 ± 18 kcal/mol
Ta3N5 + 2 Zn3N2 → 3 Zn2TaN3   -40 ± 14 kcal/mol
Bi2S3 + 2 Tb → 2 Bi + Tb2S3   -242 ± 6 kcal/mol
AlCl3 + In: no products of lower energy found
TiTe2 + Tb2Te3: no products of lower energy found
PdBr2 + Eu → Pd + EuBr2   -140 ± 1.8 kcal/mol
FeCl3 + GdCl3: no products of lower energy found
CaS + CdS: no products of lower energy found
SmI3 + Tc: no products of lower energy found
AlF3 + Mn: no products of lower energy found


FeI2 + AcI3: no products of lower energy found
3 SnS2 + 4 Ga ⟶ 3 Sn + 2 Ga2S3   -93 ± 10 kcal/mol
CdS + Sm2S3: no products of lower energy found
Zr3N4 + Zn ⟶ 2 ZrN + ZnZrN2   0 ± 15 kcal/mol
ErI3 + CaI2: no products of lower energy found
Bi2S3 + Li2S: no products of lower energy found
Nd2O3 + Zr: no products of lower energy found
TaBr5 + ScBr3: no products of lower energy found